## Polymorphs of ZrO2 (computed, from a machine-learned potential, ±7 meV/atom)

1) P2_1/c, 34.8 Å³ per formula unit, relative energy 0 meV/atom; a = 5.129 Å, b = 5.209 Å, c = 5.284 Å, β = 99.3 °
   Zr (0.724, 0.959, 0.291): 7 O at 2.05–2.24 Å
   O (0.073, 0.161, 0.340): 3 Zr at 2.05–2.15 Å
   O (0.551, 0.258, 0.519): 4 Zr at 2.15–2.24 Å
2) Pbca, 39.5 Å³ per formula unit, relative energy 71 meV/atom; a = 5.529 Å, b = 9.934 Å, c = 5.759 Å
   Zr (0.647, 0.130, 0.906): 6 O at 2.03–2.14 Å
   O (0.329, 0.015, 0.845): 3 Zr at 2.03–2.13 Å
   O (0.975, 0.232, 0.875): 3 Zr at 2.09–2.14 Å
3) C2/m, 44.0 Å³ per formula unit, relative energy 115 meV/atom; a = 13.207 Å, b = 3.978 Å, c = 7.014 Å, β = 107.1 °
   Zr (0.601, 0.500, 0.211): 6 O at 1.98–2.28 Å
   Zr (0.693, 0.500, 0.788): 6 O at 1.92–2.39 Å
   O (0.559, 0.500, 0.879): 3 Zr at 2.02–2.23 Å
   O (0.644, 0.000, 0.209): 3 Zr at 2.07–2.15 Å
   O (0.630, 0.500, 0.505): 2 Zr at 1.92–1.98 Å
   O (0.760, 0.500, 0.145): 4 Zr at 2.09–2.39 Å
4) Pnma, 33.7 Å³ per formula unit, relative energy 27 meV/atom; a = 10.316 Å, b = 3.459 Å, c = 3.773 Å
   Zr (0.881, 0.750, 0.250): 8 O at 2.07–2.95 Å
   O (0.217, 0.750, 0.893): 4 Zr at 2.07–2.95 Å
   O (0.474, 0.750, 0.759): 4 Zr at 2.09–2.29 Å

---

## Polymorphs of ZrP (±1.3 kJ/mol)

a) P6_3/mmc, 36.6 Å³ per formula unit, relative energy 0.0 kJ/mol; a = 3.678 Å, c = 12.500 Å
   Zr (0.333, 0.667, 0.384): 6 P at 2.57–2.70 Å, 10 Zr at 3.35–3.68 Å
   P (0.667, 0.333, 0.250): 6 Zr at 2.70 Å
   P (0.000, 0.000, 0.500): 6 Zr at 2.57 Å

b) Fm-3m, 36.2 Å³ per formula unit, relative energy 7.6 kJ/mol; a = 5.252 Å
   Zr (0.500, 0.000, 0.000): 6 P at 2.63 Å, 12 Zr at 3.71 Å
   P (0.000, 0.500, 0.500): 6 Zr at 2.63 Å

---

## Polymorphs of ZrPd2Zn (±7 meV/atom)

A) I-4m2, 63.5 Å³ per formula unit, relative energy 49 meV/atom
   Zr: 8 Pd at 2.77–2.85 Å, 4 Zn at 2.85 Å, 4 Zr at 3.91 Å
   Zn: 8 Pd at 2.77–2.85 Å, 4 Zr at 2.85 Å
   Pd: 4 Zr at 2.77 Å, 4 Zn at 2.85 Å, 4 Pd at 2.85 Å
   Pd: 4 Zn at 2.77 Å, 4 Pd at 2.85 Å, 4 Zr at 2.85 Å

B) Fm-3m, 64.2 Å³ per formula unit, relative energy 0 meV/atom
   Zr: 8 Pd at 2.75 Å, 6 Zn at 3.18 Å
   Zn: 8 Pd at 2.75 Å, 6 Zr at 3.18 Å
   Pd: 4 Zr at 2.75 Å, 4 Zn at 2.75 Å, 6 Pd at 3.18 Å